Crystal structures (calculated, machine-learned potential, ±0.03 eV/atom)

LiMnCO4
Space group P2_1/c (No. 14), 28 atoms in the conventional cell
Cell: a = 6.233 Å, b = 5.273 Å, c = 9.500 Å, β = 102.53 °
Li ×4; neighbours 5 O at 1.94–2.39 Å
Mn ×4; neighbours 5 O at 1.82–2.20 Å
C ×4; neighbours 3 O at 1.26–1.30 Å
O ×4; neighbours 1 C at 1.26 Å, 2 Li at 1.95–2.39 Å, 1 Mn at 2.20 Å
O ×4; neighbours 1 C at 1.30 Å, 1 Li at 1.94 Å, 1 Mn at 2.03 Å
O ×4; neighbours 1 C at 1.29 Å, 1 Li at 1.99 Å, 1 Mn at 2.01 Å
O ×4; neighbours 2 Mn at 1.82 Å, 1 Li at 1.95 Å
Volume 76.2 Å³ per formula unit, formation energy -1.864 eV/atom

Li2MnC2O6
Space group P2_1/c (No. 14), 22 atoms in the conventional cell
Cell: a = 5.143 Å, b = 7.564 Å, c = 7.983 Å, β = 112.14 °
Li ×4; neighbours 4 O at 1.90–2.12 Å
Mn ×2; neighbours 6 O at 2.09–2.28 Å
C ×4; neighbours 3 O at 1.27–1.30 Å
O ×4; neighbours 1 C at 1.30 Å, 2 Li at 1.96–2.12 Å, 1 Mn at 2.22 Å
O ×4; neighbours 1 C at 1.27 Å, 1 Li at 1.92 Å, 1 Mn at 2.09 Å
O ×4; neighbours 1 C at 1.28 Å, 1 Li at 1.90 Å, 1 Mn at 2.28 Å
Volume 143.8 Å³ per formula unit, formation energy -1.932 eV/atom

Li3Mn2C2O10
Space group Pmc2_1 (No. 26), 68 atoms in the conventional cell
Cell: a = 5.629 Å, b = 9.399 Å, c = 11.507 Å
Li ×2; neighbours 6 O at 1.98–2.18 Å
Li ×4; neighbours 6 O at 1.94–2.10 Å
Li ×2; neighbours 6 O at 1.95–2.14 Å
Li ×2; neighbours 6 O at 1.97–2.11 Å
Li ×2; neighbours 6 O at 1.92–2.14 Å
Mn ×4; neighbours 6 O at 1.84–1.97 Å, 1 Mn at 2.80 Å
Mn ×4; neighbours 6 O at 1.83–1.94 Å, 2 Mn at 2.81 Å
C ×4; neighbours 3 O at 1.23–1.32 Å
C ×4; neighbours 3 O at 1.25–1.30 Å
O ×2; neighbours 2 Mn at 1.84 Å, 1 Li at 1.95 Å
O ×2; neighbours 2 Mn at 1.84 Å, 1 Li at 1.99 Å
O ×2; neighbours 2 Mn at 1.88 Å, 3 Li at 2.06 Å
O ×2; neighbours 2 Mn at 1.87 Å, 3 Li at 2.10 Å
O ×4; neighbours 1 C at 1.23 Å, 2 Li at 1.94–2.09 Å
O ×4; neighbours 1 C at 1.30 Å, 1 Mn at 1.94 Å, 1 Li at 2.18 Å
O ×4; neighbours 1 C at 1.32 Å, 1 Mn at 1.97 Å, 2 Li at 2.11–2.14 Å
O ×2; neighbours 2 Mn at 1.83 Å, 1 Li at 1.97 Å
O ×2; neighbours 2 Mn at 1.87 Å, 2 Li at 1.92–1.98 Å
O ×2; neighbours 2 Mn at 1.88 Å, 3 Li at 2.05 Å
O ×2; neighbours 2 Mn at 1.85 Å, 2 Li at 2.10 Å
O ×4; neighbours 1 C at 1.25 Å, 3 Li at 2.01–2.08 Å
O ×4; neighbours 1 C at 1.30 Å, 1 Mn at 1.94 Å, 1 Li at 2.12 Å
O ×4; neighbours 1 C at 1.29 Å, 1 Mn at 1.94 Å, 1 Li at 2.14 Å
Volume 152.2 Å³ per formula unit, formation energy -1.783 eV/atom

Li3MnC4O12
Space group Pc (No. 7), 80 atoms in the conventional cell
Cell: a = 11.350 Å, b = 9.218 Å, c = 8.353 Å, β = 92.93 °
Li ×2; neighbours 5 O at 1.99–2.34 Å
Li ×2; neighbours 5 O at 1.92–2.36 Å
Li ×2; neighbours 5 O at 1.95–2.34 Å
Li ×2; neighbours 5 O at 1.95–2.26 Å
Li ×2; neighbours 4 O at 1.90–2.01 Å
Li ×2; neighbours 4 O at 1.97–2.10 Å
Mn ×2; neighbours 6 O at 1.88–1.93 Å, 1 C at 2.37 Å
Mn ×2; neighbours 7 O at 1.87–2.55 Å
C ×2; neighbours 3 O at 1.23–1.31 Å
C ×2; neighbours 3 O at 1.22–1.32 Å, 1 Mn at 2.37 Å
C ×2; neighbours 3 O at 1.24–1.31 Å
C ×2; neighbours 3 O at 1.26 Å
C ×2; neighbours 3 O at 1.26–1.28 Å
C ×2; neighbours 3 O at 1.25–1.31 Å
C ×2; neighbours 3 O at 1.27–1.30 Å
C ×2; neighbours 3 O at 1.25–1.36 Å
O ×2; neighbours 1 C at 1.26 Å, 2 Li at 1.90–2.03 Å
O ×2; neighbours 1 C at 1.25 Å, 2 Li at 1.97–2.34 Å
O ×2; neighbours 1 C at 1.31 Å, 1 Mn at 1.89 Å
O ×2; neighbours 1 C at 1.22 Å, 2 Li at 1.92–2.16 Å
O ×2; neighbours 1 C at 1.32 Å, 1 Mn at 1.92 Å, 1 Li at 2.14 Å
O ×2; neighbours 1 C at 1.30 Å, 1 Mn at 1.92 Å, 1 Li at 1.95 Å
O ×2; neighbours 1 C at 1.29 Å, 1 Mn at 1.88 Å
O ×2; neighbours 1 C at 1.24 Å, 1 Li at 1.99 Å
O ×2; neighbours 1 C at 1.31 Å, 1 Mn at 1.91 Å, 1 Li at 2.05 Å
O ×2; neighbours 1 C at 1.27 Å, 1 Li at 2.36 Å
O ×2; neighbours 1 C at 1.26 Å, 1 Mn at 1.93 Å
O ×2; neighbours 1 C at 1.26 Å, 1 Li at 2.10 Å
O ×2; neighbours 1 C at 1.26 Å, 1 Li at 1.95 Å
O ×2; neighbours 1 C at 1.26 Å, 1 Mn at 1.93 Å
O ×2; neighbours 1 C at 1.28 Å, 2 Li at 2.16–2.34 Å
O ×2; neighbours 1 C at 1.28 Å, 1 Li at 1.97 Å, 1 Mn at 2.00 Å
O ×2; neighbours 1 C at 1.25 Å, 1 Li at 2.01 Å, 1 Mn at 2.55 Å
O ×2; neighbours 1 C at 1.31 Å, 1 Mn at 1.95 Å, 1 Li at 1.96 Å
O ×2; neighbours 1 C at 1.30 Å, 2 Li at 1.95–2.00 Å, 1 Mn at 2.18 Å
O ×2; neighbours 1 C at 1.27 Å, 1 Li at 1.95 Å, 1 Mn at 2.38 Å
O ×2; neighbours 1 C at 1.28 Å, 3 Li at 2.01–2.16 Å
O ×2; neighbours 1 C at 1.36 Å, 1 Mn at 1.87 Å, 1 Li at 1.96 Å
O ×2; neighbours 1 C at 1.23 Å, 2 Li at 2.01–2.26 Å
O ×2; neighbours 1 C at 1.28 Å, 1 Li at 2.09 Å
Volume 218.2 Å³ per formula unit, formation energy -1.602 eV/atom

Li2MnCO5
Space group Pbam (No. 55), 36 atoms in the conventional cell
Cell: a = 9.252 Å, b = 11.603 Å, c = 2.836 Å
Li ×2; neighbours 6 O at 1.98–2.07 Å
Li ×2; neighbours 6 O at 1.98–2.13 Å
Li ×4; neighbours 6 O at 1.92–2.17 Å
Mn ×4; neighbours 6 O at 1.87–1.97 Å
C ×4; neighbours 3 O at 1.24–1.31 Å
O ×4; neighbours 2 Mn at 1.87 Å, 2 Li at 1.92–1.98 Å
O ×4; neighbours 1 C at 1.24 Å, 3 Li at 1.98–2.06 Å
O ×4; neighbours 2 Mn at 1.88 Å, 3 Li at 2.04–2.07 Å
O ×4; neighbours 1 C at 1.31 Å, 1 Mn at 1.97 Å, 2 Li at 2.13 Å
O ×4; neighbours 1 C at 1.30 Å, 1 Mn at 1.97 Å, 2 Li at 2.17 Å
Volume 76.1 Å³ per formula unit, formation energy -1.986 eV/atom

Li3MnC3O9
Space group Ama2 (No. 40), 64 atoms in the conventional cell
Cell: a = 9.806 Å, b = 9.342 Å, c = 7.101 Å
Li ×4; neighbours 4 O at 2.02–2.12 Å
Li ×4; neighbours 5 O at 1.97–2.07 Å
Li ×4; neighbours 4 O at 1.87–1.96 Å
Mn ×4; neighbours 7 O at 1.91–2.51 Å
C ×8; neighbours 3 O at 1.24–1.32 Å
C ×4; neighbours 3 O at 1.26–1.30 Å
O ×8; neighbours 1 C at 1.32 Å, 1 Mn at 1.91 Å, 1 Li at 2.12 Å
O ×8; neighbours 1 C at 1.28 Å, 2 Li at 2.02–2.05 Å, 1 Mn at 2.36 Å
O ×8; neighbours 1 C at 1.24 Å, 2 Li at 1.96–1.97 Å
O ×4; neighbours 1 C at 1.28 Å, 1 Mn at 2.01 Å, 1 Li at 2.07 Å
O ×4; neighbours 1 C at 1.26 Å, 1 Li at 1.87 Å, 1 Mn at 2.51 Å
O ×4; neighbours 1 C at 1.30 Å, 1 Mn at 1.93 Å, 1 Li at 1.95 Å
Volume 162.6 Å³ per formula unit, formation energy -1.862 eV/atom